Mixtures of solids and their lowest-energy products at 0 K (calculated, from a machine-learned potential)

PrF3 + Ru: no products of lower energy found
PrBr3 + 2 KBr → K2PrBr5   -0.29 ± 0.06 eV
YN + Ta3N5: no products of lower energy found
Al2O3 + In: no products of lower energy found
2 PCl3 + 3 Be → 2 P + 3 BeCl2   -8.95 ± 0.2 eV
UN2 + Ac → AcN + UN   -1.29 ± 0.3 eV
Sm2O3 + Cs: no products of lower energy found
5 IrCl3 + 3 Pa → 5 Ir + 3 PaCl5   -23.63 ± 0.5 eV

---

KI + Ni: no products of lower energy found
PrI3 + TaI5: no products of lower energy found
AgF + IrF3: no products of lower energy found

---

ZrCl4 + SiCl4: no products of lower energy found
3 V2O5 + 10 Al → 6 V + 5 Al2O3   -888 ± 14 kcal/mol